Crystal structures (calculated, ±0.07 eV/atom)

CsAc
Space group P6_3mc (No. 186), 4 atoms in the conventional cell
Cell: a = 4.010 Å, c = 15.644 Å
Cs ×2 at 0.3333 0.6667 0.3109; neighbours 10 Ac at 3.86–5.57 Å, 6 Cs at 4.01 Å
Ac ×2 at 0.3333 0.6667 0.0642; neighbours 10 Cs at 3.86–5.57 Å, 6 Ac at 4.01 Å
Volume 108.9 Å³ per formula unit, formation energy 0.439 eV/atom

NiTm2RuO6
Space group P2_1/c (No. 14), 20 atoms in the conventional cell
Cell: a = 5.189 Å, b = 5.671 Å, c = 9.074 Å, β = 124.75 °
Tm ×4 at 0.7207 0.0808 0.2488; neighbours 9 O at 2.20–3.19 Å
Ni ×2 at 0.5000 0.5000 0.0000; neighbours 6 O at 2.03–2.06 Å
Ru ×2 at 0.0000 0.5000 0.5000; neighbours 6 O at 1.96–2.02 Å
O ×4 at 0.8817 0.4521 0.2545; neighbours 1 Ru at 1.96 Å, 1 Ni at 2.03 Å, 3 Tm at 2.20–3.19 Å
O ×4 at 0.7582 0.8061 0.4364; neighbours 1 Ru at 2.02 Å, 1 Ni at 2.05 Å, 3 Tm at 2.23–2.66 Å
O ×4 at 0.6244 0.3121 0.4405; neighbours 1 Ru at 2.01 Å, 1 Ni at 2.06 Å, 3 Tm at 2.23–2.62 Å
Volume 109.7 Å³ per formula unit, formation energy -2.549 eV/atom

MgCo3NiO8
Space group R3m (No. 160), 39 atoms in the conventional cell
Cell: a = 5.659 Å, c = 13.857 Å
Mg ×3 at 0.0000 0.0000 0.8743; neighbours 4 O at 1.92 Å
Co ×9 at 0.6704 0.8352 0.3340; neighbours 6 O at 1.85–1.91 Å
Ni ×3 at 0.0000 0.0000 0.4983; neighbours 6 O at 1.86–1.91 Å
O ×9 at 0.1480 0.8520 0.5878; neighbours 1 Ni at 1.91 Å, 2 Co at 1.91 Å, 1 Mg at 1.93 Å
O ×3 at 0.0000 0.0000 0.2693; neighbours 3 Co at 1.85 Å
O ×9 at 0.8536 0.7073 0.4127; neighbours 1 Ni at 1.86 Å, 2 Co at 1.88 Å
O ×3 at 0.0000 0.0000 0.7360; neighbours 3 Co at 1.91 Å, 1 Mg at 1.92 Å
Volume 128.1 Å³ per formula unit, formation energy -1.406 eV/atom
Same arrangement of atoms: MgCo3MnO8, MgCo3BiO8

Na3YSiGeP2O12
Space group Cc (No. 9), 80 atoms in the conventional cell
Cell: a = 15.340 Å, b = 8.822 Å, c = 9.658 Å, β = 127.46 °
Na ×4 at 0.2291 0.5867 0.0252; neighbours 6 O at 2.24–2.93 Å
Na ×4 at 0.4719 0.1113 0.6737; neighbours 6 O at 2.24–2.83 Å
Na ×4 at 0.2040 0.9443 0.3623; neighbours 7 O at 2.23–2.85 Å
Y ×4 at 0.6099 0.2493 0.5649; neighbours 6 O at 2.13–2.31 Å
Si ×4 at 0.6510 0.8584 0.7516; neighbours 4 O at 1.59–1.66 Å
Ge ×4 at 0.9092 0.7844 0.9263; neighbours 5 O at 1.80–1.91 Å
P ×4 at 0.4841 0.4652 0.7236; neighbours 4 O at 1.49–1.57 Å
P ×4 at 0.8628 0.4302 0.7716; neighbours 4 O at 1.52–1.58 Å
O ×4 at 0.6394 0.0330 0.6982; neighbours 1 Si at 1.60 Å, 1 Y at 2.19 Å, 3 Na at 2.53–2.93 Å
O ×4 at 0.9094 0.5943 0.8435; neighbours 1 P at 1.58 Å, 1 Ge at 1.86 Å, 1 Na at 2.35 Å
O ×4 at 0.4055 0.5423 0.5418; neighbours 1 P at 1.56 Å, 1 Ge at 1.91 Å, 1 Na at 2.85 Å
O ×4 at 0.5516 0.5765 0.8671; neighbours 1 P at 1.49 Å, 1 Y at 2.18 Å, 1 Na at 2.37 Å
O ×4 at 0.7471 0.4171 0.7191; neighbours 1 P at 1.53 Å, 1 Na at 2.23 Å, 1 Y at 2.24 Å
O ×4 at 0.7608 0.7796 0.7852; neighbours 1 Si at 1.66 Å, 1 Ge at 1.81 Å, 2 Na at 2.45–2.54 Å
O ×4 at 0.3672 0.9095 0.6200; neighbours 1 P at 1.52 Å, 2 Na at 2.23 Å
O ×4 at 0.6633 0.8524 0.9276; neighbours 1 Si at 1.59 Å, 1 Y at 2.13 Å, 2 Na at 2.24–2.85 Å
O ×4 at 0.9355 0.3188 0.9188; neighbours 1 P at 1.52 Å, 1 Y at 2.22 Å, 1 Na at 2.25 Å
O ×4 at 0.5525 0.7428 0.6014; neighbours 1 Si at 1.66 Å, 1 Ge at 1.80 Å, 1 Na at 2.71 Å
O ×4 at 0.5593 0.3499 0.7272; neighbours 1 P at 1.52 Å, 1 Y at 2.31 Å, 2 Na at 2.38–2.53 Å
O ×4 at 0.4065 0.3774 0.7509; neighbours 1 P at 1.57 Å, 1 Ge at 1.86 Å, 2 Na at 2.25–2.83 Å
Volume 259.3 Å³ per formula unit, formation energy -2.688 eV/atom

Li3Mo2P3O12
Space group P2_1/c (No. 14), 80 atoms in the conventional cell
Cell: a = 8.487 Å, b = 8.849 Å, c = 14.757 Å, β = 125.10 °
Li ×4 at 0.9190 0.5166 0.3504; neighbours 4 O at 1.94–1.97 Å
Li ×4 at 0.2684 0.0923 0.6855; neighbours 4 O at 1.93–2.04 Å
Li ×4 at 0.8530 0.7788 0.1784; neighbours 5 O at 1.97–2.47 Å
Mo ×4 at 0.6369 0.0296 0.8920; neighbours 6 O at 2.06–2.14 Å
Mo ×4 at 0.8540 0.4614 0.1104; neighbours 6 O at 2.04–2.12 Å
P ×4 at 0.9676 0.7491 0.5119; neighbours 4 O at 1.52–1.54 Å
P ×4 at 0.5433 0.6173 0.1540; neighbours 4 O at 1.50–1.56 Å
P ×4 at 0.2360 0.8916 0.8504; neighbours 4 O at 1.51–1.56 Å
O ×4 at 0.1298 0.1829 0.4365; neighbours 1 P at 1.53 Å, 1 Li at 1.97 Å, 1 Mo at 2.11 Å
O ×4 at 0.9997 0.1291 0.5485; neighbours 1 P at 1.52 Å, 1 Li at 2.02 Å, 1 Mo at 2.07 Å
O ×4 at 0.8500 0.3344 0.3977; neighbours 1 P at 1.53 Å, 1 Li at 1.97 Å, 1 Mo at 2.13 Å
O ×4 at 0.2477 0.4275 0.8055; neighbours 1 P at 1.56 Å, 2 Li at 1.95–2.09 Å, 1 Mo at 2.12 Å
O ×4 at 0.8259 0.6397 0.4189; neighbours 1 P at 1.54 Å, 1 Li at 1.94 Å, 1 Mo at 2.06 Å
O ×4 at 0.5619 0.7886 0.1781; neighbours 1 P at 1.54 Å, 2 Li at 1.98–2.47 Å, 1 Mo at 2.12 Å
O ×4 at 0.1355 0.0090 0.7544; neighbours 1 P at 1.56 Å, 2 Li at 2.04–2.10 Å, 1 Mo at 2.11 Å
O ×4 at 0.1307 0.7397 0.8075; neighbours 1 P at 1.53 Å, 1 Li at 2.01 Å, 1 Mo at 2.11 Å
O ×4 at 0.4474 0.8848 0.8975; neighbours 1 P at 1.51 Å, 1 Mo at 2.09 Å
O ×4 at 0.5953 0.4091 0.9680; neighbours 1 P at 1.50 Å, 1 Mo at 2.04 Å
O ×4 at 0.5119 0.4742 0.7797; neighbours 1 P at 1.54 Å, 1 Li at 1.93 Å, 1 Mo at 2.14 Å
O ×4 at 0.8018 0.0483 0.0652; neighbours 1 P at 1.55 Å, 1 Li at 1.96 Å, 1 Mo at 2.10 Å
Volume 226.7 Å³ per formula unit, formation energy -2.368 eV/atom

BaH8I2O12
Space group C2/c (No. 15), 92 atoms in the conventional cell
Cell: a = 12.672 Å, b = 7.956 Å, c = 9.383 Å, β = 94.70 °
Ba ×4 at 0.5000 0.0630 0.2500; neighbours 12 O at 2.83–3.54 Å
H ×8 at 0.3810 0.1990 0.5042; neighbours 1 O at 0.97 Å
H ×8 at 0.4928 0.2818 0.5366; neighbours 1 O at 0.97 Å
H ×8 at 0.3029 0.7478 0.2187; neighbours 1 O at 1.00 Å
H ×8 at 0.1227 0.0010 0.6029; neighbours 1 O at 1.00 Å
I ×8 at 0.2134 0.8954 0.3967; neighbours 6 O at 1.79–1.99 Å, 1 I at 3.11 Å
O ×8 at 0.4555 0.1750 0.5288; neighbours 2 H at 0.97 Å, 2 Ba at 2.83–2.86 Å
O ×8 at 0.3076 0.8484 0.5683; neighbours 2 I at 1.96–1.99 Å, 1 Ba at 2.94 Å
O ×8 at 0.6190 0.3744 0.2453; neighbours 1 I at 1.79 Å, 1 Ba at 2.90 Å
O ×8 at 0.3291 0.8362 0.2881; neighbours 1 H at 1.00 Å, 1 I at 1.91 Å, 1 Ba at 2.86 Å
O ×8 at 0.1016 0.9361 0.5143; neighbours 1 H at 1.00 Å, 1 I at 1.89 Å
O ×8 at 0.2538 0.1104 0.3975; neighbours 1 I at 1.79 Å, 1 Ba at 3.54 Å
Volume 235.7 Å³ per formula unit, formation energy -1.006 eV/atom

Ir8Cd41
Space group R-3 (No. 148), 147 atoms in the conventional cell
Cell: a = 14.785 Å, c = 15.977 Å
Cd ×3 at 0.6667 0.3333 0.3333; neighbours 6 Cd at 3.00 Å, 2 Ir at 3.15 Å
Cd ×3 at 0.6667 0.3333 0.8333; neighbours 12 Cd at 3.11–3.14 Å
Cd ×9 at 0.3333 0.1667 0.6667; neighbours 2 Ir at 2.74 Å, 8 Cd at 2.92–3.00 Å
Cd ×18 at 0.3226 0.9714 0.8997; neighbours 2 Ir at 2.72 Å, 8 Cd at 2.92–3.27 Å
Cd ×18 at 0.4852 0.6527 0.7833; neighbours 2 Ir at 2.69–2.74 Å, 7 Cd at 2.88–3.59 Å
Cd ×18 at 0.3121 0.1293 0.0041; neighbours 2 Ir at 2.72–2.77 Å, 7 Cd at 2.88–3.17 Å
Cd ×18 at 0.7744 0.5757 0.8362; neighbours 2 Ir at 2.79–2.81 Å, 10 Cd at 2.96–3.41 Å
Cd ×18 at 0.4822 0.3358 0.5509; neighbours 2 Ir at 2.77 Å, 8 Cd at 2.92–3.41 Å
Cd ×18 at 0.6572 0.4485 0.6712; neighbours 2 Ir at 2.86 Å, 11 Cd at 2.96–3.59 Å
Ir ×18 at 0.6465 0.6228 0.7364; neighbours 10 Cd at 2.72–2.86 Å
Ir ×6 at 0.6667 0.3333 0.5308; neighbours 10 Cd at 2.69–3.15 Å
Volume 1008.2 Å³ per formula unit, formation energy -0.091 eV/atom

MnCoCuSn
Space group F-43m (No. 216), 16 atoms in the conventional cell
Cell: a = 6.084 Å
Mn ×4 at 0.2500 0.7500 0.7500; neighbours 4 Co at 2.63 Å, 4 Cu at 2.63 Å, 6 Sn at 3.04 Å
Co ×4 at 0.5000 0.5000 0.5000; neighbours 4 Sn at 2.63 Å, 4 Mn at 2.63 Å, 6 Cu at 3.04 Å
Cu ×4 at 0.0000 0.5000 0.5000; neighbours 4 Mn at 2.63 Å, 4 Sn at 2.63 Å, 6 Co at 3.04 Å
Sn ×4 at 0.7500 0.7500 0.7500; neighbours 4 Co at 2.63 Å, 4 Cu at 2.63 Å, 6 Mn at 3.04 Å
Volume 56.3 Å³ per formula unit, formation energy -0.074 eV/atom
Same arrangement of atoms: LiMgPtSn, CrFeCoSi, YPdAuIn, LiMgPtSb

* * *

Crystal structures (±0.05 eV/atom)

### Na3Ca
Space group Pm-3m (No. 221), 4 atoms in the conventional cell
Cell: a = 5.373 Å
Na ×3 at 0.5000 0.0000 0.0000; neighbours 4 Ca at 3.80 Å, 8 Na at 3.80 Å
Ca ×1 at 0.5000 0.5000 0.5000; neighbours 12 Na at 3.80 Å
Volume 155.1 Å³ per formula unit, formation energy 0.063 eV/atom

### FeP2O9
Space group P31c (No. 159), 72 atoms in the conventional cell
Cell: a = 8.601 Å, c = 16.773 Å
Fe ×2 at 0.0000 0.0000 0.5072; neighbours 6 O at 1.74–1.91 Å
Fe ×2 at 0.6667 0.3333 0.2929; neighbours 6 O at 1.98–2.00 Å
Fe ×2 at 0.6667 0.3333 0.5670; neighbours 6 O at 1.83–1.87 Å
P ×6 at 0.9194 0.2999 0.4373; neighbours 4 O at 1.50–1.57 Å
P ×6 at 0.5638 0.5380 0.1609; neighbours 4 O at 1.49–1.56 Å
O ×6 at 0.7879 0.2474 0.5094; neighbours 1 P at 1.56 Å, 1 Fe at 1.83 Å
O ×6 at 0.0056 0.1850 0.4426; neighbours 1 P at 1.51 Å, 1 Fe at 1.91 Å
O ×6 at 0.0610 0.5052 0.4388; neighbours 1 P at 1.57 Å
O ×6 at 0.8287 0.2858 0.3589; neighbours 1 P at 1.50 Å, 1 Fe at 1.98 Å
O ×6 at 0.5196 0.3971 0.2228; neighbours 1 P at 1.49 Å, 1 Fe at 2.00 Å
O ×6 at 0.7047 0.7298 0.1900; neighbours 1 P at 1.56 Å
O ×6 at 0.3882 0.5275 0.1347; neighbours 1 P at 1.53 Å, 1 Fe at 1.87 Å
O ×6 at 0.6775 0.5399 0.0892; neighbours 1 P at 1.55 Å
O ×6 at 0.1507 0.1501 0.5770; neighbours 1 Fe at 1.74 Å
Volume 179.1 Å³ per formula unit, formation energy -1.219 eV/atom